Ternary oxides from TiO2 and oxides of group 13 (calculated, from a machine-learned potential, ±13 kJ/mol)

element  reaction                reaction energy per formula unit formed (kJ/mol)  change in volume (%)
Al       Al2O3 + TiO2 ⟶ Al2TiO5  30                                                11.2
Ga       Ga2O3 + TiO2 ⟶ Ga2TiO5  37                                                6.4
In       In2O3 + TiO2 ⟶ In2TiO5  0                                                 -0.9

* * *

Ternary oxides from TiO2 and oxides of the 3d metals (±3 kcal/mol)

{"element": "Sc", "reaction": "Sc2O3 + TiO2 -> Sc2TiO5", "reaction energy per formula unit formed (kcal/mol)": "0"}
{"element": "Cr", "reaction": "Cr2O3 + TiO2 -> Cr2TiO5", "reaction energy per formula unit formed (kcal/mol)": "9"}
{"element": "Fe", "reaction": "Fe2O3 + TiO2 -> Fe2TiO5", "reaction energy per formula unit formed (kcal/mol)": "5"}

* * *

Ternary oxides from WO3 and oxides of the lanthanides (±7 kcal/mol)

element,reaction,reaction energy per formula unit formed (kcal/mol)
La,La2O3 + 3 WO3 ⟶ La2W3O12,-60
Ce,Ce2O3 + 3 WO3 ⟶ Ce2W3O12,-54
Pr,Pr2O3 + 3 WO3 ⟶ Pr2W3O12,-51
Nd,Nd2O3 + 3 WO3 ⟶ Nd2W3O12,-50
Pm,Pm2O3 + 3 WO3 ⟶ Pm2W3O12,-47
Sm,Sm2O3 + 3 WO3 ⟶ Sm2W3O12,-47
Eu,Eu2O3 + 3 WO3 ⟶ Eu2W3O12,-41
Gd,Gd2O3 + 3 WO3 ⟶ Gd2W3O12,-43
Tb,Tb2O3 + 3 WO3 ⟶ Tb2W3O12,-41
Dy,Dy2O3 + 3 WO3 ⟶ Dy2W3O12,-41
Ho,Ho2O3 + 3 WO3 ⟶ Ho2W3O12,-39
Er,Er2O3 + 3 WO3 ⟶ Er2W3O12,-38
Tm,Tm2O3 + 3 WO3 ⟶ Tm2W3O12,-34
Lu,Lu2O3 + 3 WO3 ⟶ Lu2W3O12,-25

* * *

Ternary oxides from B2O3 and oxides of the lanthanides (±0.4 eV)

element,reaction,reaction energy per formula unit formed (eV)
La,2 La2O3 + 3 B2O3 -> La4B6O15,-4.76
Dy,2 Dy2O3 + 3 B2O3 -> Dy4B6O15,-3.39
Ho,2 Ho2O3 + 3 B2O3 -> Ho4B6O15,-3.25
Er,2 Er2O3 + 3 B2O3 -> Er4B6O15,-3.17
Tm,2 Tm2O3 + 3 B2O3 -> Tm4B6O15,-2.95
Lu,2 Lu2O3 + 3 B2O3 -> Lu4B6O15,-2.39